Relaxed crystal structure (computed, machine-learned potential, ±3 kJ/mol per atom)

Li2Ni3NbO8
Space group P31c (No. 159), 28 atoms in the conventional cell
Cell: a = 5.754 Å, c = 9.449 Å
Li ×2; neighbours 4 O at 1.91–2.10 Å
Li ×2; neighbours 4 O at 1.79–1.91 Å
Nb ×2; neighbours 6 O at 1.91–2.08 Å
Ni ×6; neighbours 6 O at 1.86–2.20 Å
O ×6; neighbours 2 Ni at 1.91–2.20 Å, 1 Li at 1.91 Å, 1 Nb at 1.91 Å
O ×6; neighbours 2 Ni at 1.87–2.08 Å, 1 Li at 1.91 Å, 1 Nb at 2.08 Å
O ×2; neighbours 3 Ni at 1.86 Å, 1 Li at 2.10 Å
O ×2; neighbours 1 Li at 1.79 Å, 3 Ni at 1.87 Å
Volume 135.5 Å³ per formula unit, formation energy -2414 kJ/mol
Same arrangement of atoms: Li2Ni3SbO8, Li2Mn3SbO8

Relaxed crystal structures (±0.05 eV per atom)

### Cs8MgSn8O12
Space group P-1 (No. 2), 29 atoms in the conventional cell
Cell: a = 6.080 Å, b = 8.653 Å, c = 15.311 Å, α = 85.50 °, β = 78.56 °, γ = 89.99 °
Cs ×2 at 0.6932 0.5187 0.6183
Cs ×2 at 0.0846 0.9849 0.8359
Cs ×2 at 0.5680 0.2874 0.8684
Cs ×2 at 0.2098 0.8242 0.5850
Mg ×1 at 0.0000 0.5000 0.0000
Sn ×2 at 0.5828 0.7318 0.8394
Sn ×2 at 0.1940 0.2602 0.6169
Sn ×2 at 0.6631 0.0501 0.6788
Sn ×2 at 0.1163 0.5334 0.7725
O ×2 at 0.8991 0.2027 0.7036
O ×2 at 0.5974 0.7971 0.2964
O ×2 at 0.8788 0.6946 0.7529
O ×2 at 0.6266 0.3055 0.2472
O ×2 at 0.5971 0.9657 0.8109
O ×2 at 0.1831 0.4899 0.6383
Volume 787.0 Å³ per formula unit, formation energy -44.57 eV per formula unit

### Zn3Si
Space group I4/mmm (No. 139), 8 atoms in the conventional cell
Cell: a = 3.907 Å, c = 7.908 Å
Zn ×4 at 0.5000 0.0000 0.7500
Zn ×2 at 0.0000 0.0000 0.5000
Si ×2 at 0.5000 0.5000 0.5000
Volume 60.4 Å³ per formula unit, formation energy 0.81 eV per formula unit

### Na7La2Si3Ge2P3O24
Space group P1 (No. 1), 123 atoms in the conventional cell
Cell: a = 8.883 Å, b = 8.885 Å, c = 22.015 Å, α = 88.78 °, β = 88.73 °, γ = 60.24 °
Na: neighbours 5 to 8 O at 2.22–3.05 Å
La: neighbours 7 to 8 O at 2.22–3.24 Å
Si: neighbours 4 O at 1.59–1.69 Å
Ge: neighbours 5 to 6 O at 1.78–2.02 Å
P: neighbours 4 O at 1.51–1.57 Å
O: neighbours 0 to 1 P at 1.51–1.57 Å, 0 to 1 Ge at 1.78–2.02 Å, 1 to 3 Na at 2.22–3.05 Å, 0 to 1 Si at 1.59–1.69 Å, 0 to 2 La at 2.22–3.24 Å
Volume 502.6 Å³ per formula unit, formation energy -111.15 eV per formula unit

### KPu2F9
Space group Pnma (No. 62), 48 atoms in the conventional cell
Cell: a = 8.579 Å, b = 11.305 Å, c = 6.879 Å
K ×4 at 0.0322 0.7500 0.6385
Pu ×8 at 0.1738 0.5501 0.1521
F ×8 at 0.4344 0.5786 0.1952
F ×8 at 0.0065 0.0997 0.0742
F ×8 at 0.2091 0.5961 0.4698
F ×4 at 0.1742 0.7500 0.1620
F ×8 at 0.2182 0.1075 0.3537
Volume 166.8 Å³ per formula unit, formation energy -44.96 eV per formula unit